## Lowest-energy products of mixtures of solids, 0 K (computed)

Gd2Se3 + K2Se: no products of lower energy found
2 AsCl5 + 10 Hg = 3 Hg2Cl2 + 2 Hg2AsCl2   -637 ± 40 kJ/mol
2 SbF3 + 5 Ni = 3 NiF2 + 2 NiSb   -245 ± 20 kJ/mol
Y2O3 + Au2O3: no products of lower energy found
Er2Te3 + Cr: no products of lower energy found
Li3N + GaN = Li3GaN2   -78 ± 20 kJ/mol

3 Rb2S + 2 Nd → 5 Rb + NdS + RbNdS2   -54 ± 9 kcal/mol
Ce2O3 + Sr: no products of lower energy found
Na2S + As2S3 → 2 NaAsS2   -23 ± 4 kcal/mol
BBr3 + ThBr4: no products of lower energy found

Sm2O3 + Pb: no products of lower energy found

3 GeBr2 + 2 Ho ⟶ 3 Ge + 2 HoBr3
Formation energies (kJ/mol): GeBr2 -166.8; Ho 0.0; Ge 0.0; HoBr3 -786.1.
ΔE = 3×(0.0) + 2×(-786.1) − 3×(-166.8) − 2×(0.0) ≈ -1072 ± 20 kJ/mol

4 Cr2O3 + 3 Zn ⟶ 2 Cr + 3 ZnCr2O4
Formation energies (kJ/mol): Cr2O3 -1133.48; Zn 0.00; Cr 0.00; ZnCr2O4 -1543.51.
ΔE = 2×(0.00) + 3×(-1543.51) − 4×(-1133.48) − 3×(0.00) ≈ -97 ± 40 kJ/mol

2 TiF4 + GeF2 ⟶ GeF4 + 2 TiF3
Formation energies (kJ/mol): TiF4 -1672.3; GeF2 -626.4; GeF4 -1236.2; TiF3 -1386.1.
ΔE = 1×(-1236.2) + 2×(-1386.1) − 2×(-1672.3) − 1×(-626.4) ≈ -37 ± 9 kJ/mol